Relaxed crystal structures (calculated, ±0.07 eV per atom)

### ErNiZn
Space group P-62m (No. 189), 9 atoms in the conventional cell
Cell: a = 6.926 Å, c = 3.744 Å
Er ×3 at 0.0000 0.4099 0.5000; neighbours 5 Ni at 2.81–2.84 Å, 6 Zn at 3.04–3.10 Å, 6 Er at 3.63–3.74 Å
Zn ×3 at 0.0000 0.7559 0.0000; neighbours 4 Ni at 2.52–2.67 Å, 2 Zn at 2.93 Å, 6 Er at 3.04–3.10 Å
Ni ×2 at 0.3333 0.6667 0.0000; neighbours 3 Zn at 2.67 Å, 6 Er at 2.81 Å
Ni ×1 at 0.0000 0.0000 0.5000; neighbours 6 Zn at 2.52 Å, 3 Er at 2.84 Å
Volume 51.8 Å³ per formula unit, formation energy -1.40 eV per formula unit
Same arrangement of atoms: MgYAu, TmPdSn, SmCuIn, MgYAg

---

### ErNp3
Space group Pm-3m (No. 221), 4 atoms in the conventional cell
Cell: a = 4.657 Å
Er ×1 at 0.0000 0.0000 0.0000; neighbours 12 Np at 3.29 Å, 6 Er at 4.66 Å
Np ×3 at 0.0000 0.5000 0.5000; neighbours 14 Np at 3.29–4.66 Å, 4 Er at 3.29 Å
Volume 101.0 Å³ per formula unit, formation energy 1.26 eV per formula unit
Same arrangement of atoms: GdNp3

---

### Er2O3
Space group Ia-3 (No. 206), 80 atoms in the conventional cell
Cell: a = 10.500 Å
Er ×24 at 0.2500 0.5326 0.5000; neighbours 6 O at 2.22–2.31 Å
Er ×8 at 0.2500 0.7500 0.2500; neighbours 6 O at 2.26 Å
O ×48 at 0.8908 0.8483 0.3799; neighbours 4 Er at 2.22–2.31 Å
Volume 72.3 Å³ per formula unit, formation energy -19.69 eV per formula unit
Same arrangement of atoms: Ho2O3, Lu2O3, Tm2N3, Np2N3

---

### Er2O3
Space group R3m (No. 160), 15 atoms in the conventional cell
Cell: a = 3.653 Å, c = 19.060 Å
Er ×3 at 0.0000 0.0000 0.9939; neighbours 5 O at 2.13–2.23 Å
Er ×3 at 0.6667 0.3333 0.8352; neighbours 7 O at 2.25–2.71 Å
O ×3 at 0.0000 0.0000 0.8768; neighbours 4 Er at 2.23–2.25 Å
O ×3 at 0.3333 0.6667 0.7749; neighbours 4 Er at 2.18–2.40 Å
O ×3 at 0.6667 0.3333 0.9773; neighbours 4 Er at 2.13–2.71 Å
Volume 73.4 Å³ per formula unit, formation energy -18.99 eV per formula unit

---

### ErO
Space group P6_3/mmc (No. 194), 4 atoms in the conventional cell
Cell: a = 3.918 Å, c = 4.741 Å
Er ×2 at 0.3333 0.6667 0.7500; neighbours 5 O at 2.26–2.37 Å
O ×2 at 0.3333 0.6667 0.2500; neighbours 5 Er at 2.26–2.37 Å
Volume 31.5 Å³ per formula unit, formation energy -6.03 eV per formula unit
Same arrangement of atoms: YbSe, BaO, YN, SrO

---

### ErP3O6
Space group C2/m (No. 12), 40 atoms in the conventional cell
Cell: a = 14.119 Å, b = 5.660 Å, c = 12.012 Å, β = 123.53 °
Er ×2 at 0.0000 0.0000 0.0000; neighbours 6 O at 2.22–2.25 Å
Er ×2 at 0.0000 0.0000 0.5000; neighbours 6 O at 2.23–2.25 Å
P ×4 at 0.1079 0.5000 0.2342; neighbours 2 O at 1.50 Å
P ×4 at 0.8050 0.5000 0.4352; neighbours 2 O at 1.51 Å
P ×4 at 0.8329 0.0000 0.1425; neighbours 2 O at 1.51 Å
O ×8 at 0.5882 0.7790 0.1546; neighbours 1 P at 1.50 Å, 1 Er at 2.22 Å
O ×8 at 0.8709 0.7212 0.4499; neighbours 1 P at 1.51 Å, 1 Er at 2.23 Å
O ×4 at 0.8604 0.0000 0.0375; neighbours 1 P at 1.51 Å, 1 Er at 2.25 Å
O ×4 at 0.9385 0.0000 0.2825; neighbours 1 P at 1.51 Å, 1 Er at 2.25 Å
Volume 200.0 Å³ per formula unit, formation energy -23.19 eV per formula unit